## Crystal structures (computed, from a machine-learned potential, ±1.2 kcal/mol per atom)

CsK2LaV2O8
Space group P2_1/m (No. 11), 28 atoms in the conventional cell
Cell: a = 7.786 Å, b = 5.979 Å, c = 10.021 Å, β = 91.26 °
Cs ×2 at 0.6202 0.7500 0.9058; neighbours 11 O at 2.79–3.34 Å
K ×2 at 0.4950 0.7500 0.3101; neighbours 9 O at 2.75–3.18 Å
K ×2 at 0.1912 0.7500 0.5816; neighbours 10 O at 2.74–3.27 Å
La ×2 at 0.9956 0.7500 0.2100; neighbours 7 O at 2.41–2.58 Å
V ×2 at 0.7586 0.7500 0.5808; neighbours 4 O at 1.68–1.73 Å
V ×2 at 0.1877 0.7500 0.9234; neighbours 4 O at 1.69–1.72 Å
O ×2 at 0.5427 0.7500 0.5859; neighbours 1 V at 1.68 Å, 4 K at 2.74–3.18 Å, 1 Cs at 3.25 Å
O ×2 at 0.9752 0.7500 0.9533; neighbours 1 V at 1.69 Å, 1 La at 2.57 Å, 1 Cs at 2.79 Å
O ×2 at 0.8228 0.7500 0.4181; neighbours 1 V at 1.72 Å, 1 La at 2.51 Å, 4 K at 2.75–3.27 Å
O ×4 at 0.8372 0.9876 0.6598; neighbours 1 V at 1.73 Å, 1 La at 2.41 Å, 3 K at 2.89–3.21 Å, 1 Cs at 3.34 Å
O ×4 at 0.2428 0.9850 0.8350; neighbours 1 V at 1.72 Å, 1 La at 2.47 Å, 2 K at 2.92–2.99 Å, 2 Cs at 3.21–3.32 Å
O ×2 at 0.2787 0.7500 0.0812; neighbours 1 V at 1.72 Å, 1 La at 2.58 Å, 1 K at 2.82 Å, 3 Cs at 3.09–3.22 Å
Volume 233.2 Å³ per formula unit, formation energy -884 kcal/mol

---

CsKMg14
Space group Amm2 (No. 38), 32 atoms in the conventional cell
Cell: a = 11.163 Å, b = 6.563 Å, c = 11.678 Å
Cs ×2 at 0.5000 0.0000 0.5920; neighbours 2 K at 3.28 Å, 12 Mg at 3.35–4.19 Å
K ×2 at 0.5000 0.5000 0.5924; neighbours 2 Cs at 3.28 Å, 12 Mg at 3.34–4.15 Å
Mg ×2 at 0.0000 0.5000 0.7039; neighbours 10 Mg at 3.06–3.28 Å
Mg ×2 at 0.0000 0.0000 0.7032; neighbours 12 Mg at 3.08–3.52 Å
Mg ×4 at 0.5000 0.7501 0.3420; neighbours 6 Mg at 3.26–3.28 Å, 2 K at 3.34 Å, 2 Cs at 3.35 Å
Mg ×4 at 0.0000 0.7495 0.4365; neighbours 11 Mg at 3.08–3.52 Å
Mg ×8 at 0.2097 0.7476 0.6078; neighbours 9 Mg at 3.06–3.44 Å, 1 K at 3.63 Å, 1 Cs at 3.64 Å
Mg ×4 at 0.2460 0.0000 0.3521; neighbours 11 Mg at 3.25–3.44 Å, 1 Cs at 3.99 Å, 1 K at 4.15 Å
Mg ×4 at 0.2479 0.5000 0.3583; neighbours 11 Mg at 3.26–3.39 Å, 1 K at 3.92 Å, 1 Cs at 4.19 Å
Volume 427.8 Å³ per formula unit, formation energy 68 kcal/mol

---

CsKMg30O31
Space group Pmm2 (No. 25), 63 atoms in the conventional cell
Cell: a = 8.518 Å, b = 8.630 Å, c = 8.714 Å
Cs ×1 at 0.5000 0.0000 0.9697; neighbours 14 O at 2.40–3.96 Å
K ×1 at 0.0000 0.5000 0.9979; neighbours 6 O at 2.29–2.42 Å
Mg ×1 at 0.0000 0.0000 0.9783; neighbours 5 O at 1.90–2.04 Å
Mg ×1 at 0.5000 0.5000 0.0003; neighbours 6 O at 1.91–2.32 Å
Mg ×1 at 0.0000 0.5000 0.5021; neighbours 6 O at 1.95–2.24 Å
Mg ×1 at 0.0000 0.0000 0.5188; neighbours 5 O at 1.97–2.09 Å
Mg ×1 at 0.5000 0.5000 0.4999; neighbours 6 O at 2.04–2.13 Å
Mg ×1 at 0.5000 0.0000 0.4860; neighbours 6 O at 1.82–2.24 Å
Mg ×4 at 0.2484 0.7476 0.0087; neighbours 6 O at 2.13–2.26 Å
Mg ×4 at 0.2479 0.7455 0.4961; neighbours 6 O at 2.10–2.21 Å
Mg ×2 at 0.0000 0.7270 0.2481; neighbours 5 O at 1.97–2.17 Å
Mg ×2 at 0.5000 0.7393 0.2526; neighbours 6 O at 2.05–2.26 Å
Mg ×2 at 0.0000 0.7483 0.7528; neighbours 6 O at 2.15–2.25 Å
Mg ×2 at 0.5000 0.7440 0.7356; neighbours 6 O at 2.10–2.47 Å
Mg ×2 at 0.2562 0.5000 0.2524; neighbours 6 O at 2.08–2.20 Å
Mg ×2 at 0.2706 0.0000 0.2558; neighbours 5 O at 1.93–2.19 Å
Mg ×2 at 0.2526 0.5000 0.7520; neighbours 6 O at 2.11–2.22 Å
Mg ×2 at 0.2533 0.0000 0.7258; neighbours 5 O at 2.08–2.16 Å
O ×1 at 0.0000 0.5000 0.2754; neighbours 5 Mg at 1.97–2.19 Å, 1 K at 2.42 Å
O ×1 at 0.5000 0.5000 0.2661; neighbours 6 Mg at 2.04–2.32 Å
O ×1 at 0.5000 0.0000 0.2717; neighbours 5 Mg at 1.87–2.26 Å, 1 Cs at 2.63 Å
O ×1 at 0.0000 0.5000 0.7261; neighbours 5 Mg at 1.95–2.16 Å, 1 K at 2.37 Å
O ×1 at 0.0000 0.0000 0.7447; neighbours 6 Mg at 1.97–2.17 Å
O ×1 at 0.5000 0.5000 0.7396; neighbours 6 Mg at 2.09–2.27 Å
O ×1 at 0.5000 0.0000 0.6947; neighbours 5 Mg at 1.82–2.24 Å, 1 Cs at 2.40 Å
O ×4 at 0.2442 0.7479 0.2557; neighbours 6 Mg at 2.09–2.19 Å, 1 Cs at 3.96 Å
O ×4 at 0.2520 0.7572 0.7498; neighbours 6 Mg at 2.11–2.26 Å, 1 Cs at 3.54 Å
O ×2 at 0.0000 0.7697 0.0026; neighbours 5 Mg at 2.00–2.18 Å, 1 K at 2.33 Å
O ×2 at 0.5000 0.7201 0.0185; neighbours 5 Mg at 1.91–2.47 Å, 1 Cs at 2.45 Å
O ×2 at 0.0000 0.7592 0.4951; neighbours 6 Mg at 2.09–2.25 Å
O ×2 at 0.5000 0.7454 0.4950; neighbours 6 Mg at 2.10–2.20 Å
O ×2 at 0.2694 0.5000 0.0002; neighbours 5 Mg at 1.96–2.20 Å, 1 K at 2.29 Å
O ×2 at 0.2131 0.0000 0.0415; neighbours 4 Mg at 1.90–2.22 Å, 1 Cs at 2.52 Å
O ×2 at 0.2504 0.5000 0.5031; neighbours 6 Mg at 2.12–2.19 Å
O ×2 at 0.2367 0.0000 0.4876; neighbours 6 Mg at 2.03–2.24 Å
Volume 640.5 Å³ per formula unit, formation energy -4097 kcal/mol

* * *

## Crystal structures (±0.05 eV/atom)

### CsKMg30O31
Space group Pmm2 (No. 25), 63 atoms in the conventional cell
Cell: a = 8.609 Å, b = 8.612 Å, c = 8.418 Å
Cs ×1 at 0.5000 0.0000 0.1319
K ×1 at 0.5000 0.5000 0.9949
Mg ×1 at 0.0000 0.5000 0.9926
Mg ×1 at 0.0000 0.0000 0.9890
Mg ×1 at 0.5000 0.5000 0.5017
Mg ×1 at 0.5000 0.0000 0.5164
Mg ×1 at 0.0000 0.5000 0.5002
Mg ×1 at 0.0000 0.0000 0.5055
Mg ×4 at 0.7535 0.7499 0.9950
Mg ×4 at 0.7493 0.7507 0.4985
Mg ×2 at 0.5000 0.7168 0.2519
Mg ×2 at 0.0000 0.7437 0.2465
Mg ×2 at 0.5000 0.7563 0.7540
Mg ×2 at 0.0000 0.7499 0.7470
Mg ×2 at 0.7593 0.5000 0.2475
Mg ×2 at 0.7838 0.0000 0.2515
Mg ×2 at 0.7498 0.5000 0.7462
Mg ×2 at 0.7436 0.0000 0.7573
O ×1 at 0.5000 0.5000 0.2745
O ×1 at 0.0000 0.5000 0.2533
O ×1 at 0.0000 0.0000 0.2567
O ×1 at 0.5000 0.5000 0.7234
O ×1 at 0.5000 0.0000 0.7428
O ×1 at 0.0000 0.5000 0.7422
O ×1 at 0.0000 0.0000 0.7431
O ×4 at 0.7480 0.7520 0.2472
O ×4 at 0.7499 0.7513 0.7462
O ×2 at 0.5000 0.7605 0.9955
O ×2 at 0.0000 0.7512 0.9982
O ×2 at 0.5000 0.7606 0.4893
O ×2 at 0.0000 0.7524 0.4960
O ×2 at 0.7743 0.5000 0.9991
O ×2 at 0.7730 0.0000 0.0013
O ×2 at 0.7537 0.5000 0.4957
O ×2 at 0.7453 0.0000 0.4903
Volume 624.2 Å³ per formula unit, formation energy −2.867 eV/atom

### CsKMg14O15
Space group Pmm2 (No. 25), 31 atoms in the conventional cell
Cell: a = 4.437 Å, b = 8.820 Å, c = 8.503 Å
Cs ×1 at 0.5000 0.5000 0.8832
K ×1 at 0.5000 0.0000 0.0167
Mg ×1 at 0.5000 0.0000 0.5037
Mg ×1 at 0.5000 0.5000 0.4801
Mg ×2 at 0.0000 0.2468 0.0078
Mg ×2 at 0.0000 0.2505 0.5024
Mg ×1 at 0.0000 0.0000 0.7545
Mg ×1 at 0.0000 0.5000 0.7345
Mg ×1 at 0.0000 0.0000 0.2594
Mg ×1 at 0.0000 0.5000 0.2381
Mg ×2 at 0.5000 0.2155 0.7561
Mg ×2 at 0.5000 0.2593 0.2457
O ×1 at 0.5000 0.0000 0.7290
O ×1 at 0.5000 0.0000 0.2856
O ×1 at 0.5000 0.5000 0.2586
O ×2 at 0.0000 0.2578 0.7527
O ×2 at 0.0000 0.2499 0.2572
O ×1 at 0.0000 0.0000 0.9911
O ×1 at 0.0000 0.5000 0.0041
O ×1 at 0.0000 0.0000 0.5105
O ×1 at 0.0000 0.5000 0.5076
O ×2 at 0.5000 0.2574 0.0052
O ×2 at 0.5000 0.2680 0.5195
Volume 332.7 Å³ per formula unit, formation energy −2.543 eV/atom

### CsKMo4P6O26
Space group P2_1/c (No. 14), 152 atoms in the conventional cell
Cell: a = 6.380 Å, b = 18.694 Å, c = 18.854 Å, β = 92.09 °
Cs ×4 at 0.8857 0.1527 0.4250
K ×4 at 0.6974 0.4989 0.7139
Mo ×4 at 0.6024 0.8327 0.7221
Mo ×4 at 0.1015 0.8433 0.2183
Mo ×4 at 0.3733 0.3769 0.0628
Mo ×4 at 0.1291 0.8694 0.9459
P ×4 at 0.8729 0.4162 0.1056
P ×4 at 0.3970 0.4589 0.9032
P ×4 at 0.1060 0.5324 0.5960
P ×4 at 0.3689 0.0947 0.0989
P ×4 at 0.8919 0.3205 0.7274
P ×4 at 0.6075 0.8326 0.2668
O ×4 at 0.5723 0.9910 0.4242
O ×4 at 0.8469 0.2832 0.5335
O ×4 at 0.2903 0.8438 0.7268
O ×4 at 0.0719 0.9821 0.9218
O ×4 at 0.4073 0.2848 0.8523
O ×4 at 0.6277 0.6023 0.0451
O ×4 at 0.1888 0.3674 0.5609
O ×4 at 0.4327 0.8970 0.9418
O ×4 at 0.0987 0.9025 0.3168
O ×4 at 0.4112 0.6448 0.7241
O ×4 at 0.9325 0.5940 0.9376
O ×4 at 0.9110 0.0588 0.8277
O ×4 at 0.6773 0.5102 0.4064
O ×4 at 0.8903 0.2594 0.2122
O ×4 at 0.5823 0.5691 0.1721
O ×4 at 0.2108 0.3532 0.2795
O ×4 at 0.0868 0.3437 0.7716
O ×4 at 0.3460 0.2898 0.0492
O ×4 at 0.6932 0.1235 0.5676
O ×4 at 0.6236 0.6204 0.8330
O ×4 at 0.8761 0.1359 0.1596
O ×4 at 0.9047 0.2080 0.8538
O ×4 at 0.8227 0.0002 0.5959
O ×4 at 0.6088 0.7536 0.2870
O ×4 at 0.8725 0.4049 0.4532
O ×4 at 0.6028 0.6097 0.3226
Volume 561.8 Å³ per formula unit, formation energy −2.345 eV/atom

### Cs3K5Mo8P8O44
Space group P1 (No. 1), 68 atoms in the conventional cell
Cell: a = 9.782 Å, b = 10.032 Å, c = 10.136 Å, α = 90.03 °, β = 90.06 °, γ = 100.34 °
Cs: neighbours 13 to 14 O at 3.05–3.90 Å
K: neighbours 7 to 10 O at 2.65–3.36 Å
Mo: neighbours 6 O at 1.69–2.17 Å
P: neighbours 4 O at 1.52–1.55 Å
O: neighbours 1 to 2 Mo at 1.69–2.17 Å, 0 to 2 K at 2.65–3.36 Å, 0 to 1 P at 1.52–1.55 Å, 0 to 2 Cs at 3.05–3.90 Å
Volume 978.6 Å³ per formula unit, formation energy −2.380 eV/atom

### Cs2KNa
Space group Fmmm (No. 69), 16 atoms in the conventional cell
Cell: a = 10.619 Å, b = 10.643 Å, c = 10.896 Å
Cs ×8 at 0.2500 0.2500 0.2500
K ×4 at 0.5000 0.0000 0.0000
Na ×4 at 0.5000 0.0000 0.5000
Volume 307.8 Å³ per formula unit, formation energy 0.023 eV/atom

### CsKNa2
Space group Cm (No. 8), 8 atoms in the conventional cell
Cell: a = 10.849 Å, b = 9.651 Å, c = 4.569 Å, β = 90.15 °
Cs ×2 at 0.3427 0.0000 0.7471
K ×2 at 0.4055 0.5000 0.7542
Na ×4 at 0.1264 0.2968 0.2496
Volume 239.2 Å³ per formula unit, formation energy 0.028 eV/atom